Mixtures of solids and their lowest-energy products at 0 K (calculated, from a machine-learned potential)

DyI3 + TiI4: no products of lower energy found
Er2Se3 + NiSe: no products of lower energy found
SrS + IrS2: no products of lower energy found
ErF3 + YF3: no products of lower energy found
CuF2 + EuF3: no products of lower energy found
2 TlF3 + 3 Be -> 2 Tl + 3 BeF2   -16.96 ± 0.2 eV
6 PbCl4 + 8 Tl -> Tl2Cl3 + 3 TlCl2 + 3 TlPb2Cl5   -21.00 ± 0.7 eV
36 GaBr3 + 27 Ti -> 21 GaBr2 + 22 TiBr3 + 5 TiGa3   -48.91 ± 0.8 eV

---

2 Sb2O5 + 5 W ⟶ 4 Sb + 5 WO2   -930 ± 40 kJ/mol
Ag2S + WS2: no products of lower energy found
TlF3 + GeF4: no products of lower energy found